## Relaxed crystal structures (calculated, ±0.07 eV/atom)

### TbPtSi
Space group Pnma (No. 62), 12 atoms in the conventional cell
Cell: a = 6.986 Å, b = 4.274 Å, c = 7.389 Å
Tb ×4 at 0.5032 0.7500 0.2987; neighbours 6 Si at 2.96–3.16 Å, 6 Pt at 2.96–3.17 Å, 6 Tb at 3.57–4.27 Å
Si ×4 at 0.8141 0.2500 0.4128; neighbours 4 Pt at 2.49–2.70 Å, 6 Tb at 2.96–3.16 Å
Pt ×4 at 0.7005 0.2500 0.0851; neighbours 4 Si at 2.49–2.70 Å, 6 Tb at 2.96–3.17 Å
Volume 55.2 Å³ per formula unit, formation energy -1.204 eV/atom

---

### ThPt2Si2
Space group P4/nmm (No. 129), 10 atoms in the conventional cell, origin choice 2
Cell: a = 4.241 Å, c = 9.749 Å
Th ×2 at 0.2500 0.2500 0.2516; neighbours 9 Si at 3.22–3.74 Å, 9 Pt at 3.24–3.58 Å, 4 Th at 4.24 Å
Si ×2 at 0.2500 0.7500 0.5000; neighbours 4 Pt at 2.42 Å, 4 Th at 3.22 Å
Si ×2 at 0.2500 0.2500 0.8675; neighbours 5 Pt at 2.42–2.48 Å, 5 Th at 3.22–3.74 Å
Pt ×2 at 0.2500 0.7500 0.0000; neighbours 4 Si at 2.48 Å, 4 Pt at 3.00 Å, 4 Th at 3.24 Å
Pt ×2 at 0.2500 0.2500 0.6190; neighbours 5 Si at 2.42 Å, 5 Th at 3.25–3.58 Å
Volume 87.7 Å³ per formula unit, formation energy -1.134 eV/atom

---

### ThPtSi
Space group Imma (No. 74), 12 atoms in the conventional cell
Cell: a = 3.920 Å, b = 4.252 Å, c = 15.003 Å
Th ×4 at 0.0000 0.7500 0.8751; neighbours 6 Pt at 3.08–3.33 Å, 6 Si at 3.16–3.27 Å, 8 Th at 3.92–4.31 Å
Si ×4 at 0.5000 0.2500 0.7904; neighbours 2 Si at 2.30 Å, 1 Pt at 2.33 Å, 6 Th at 3.16–3.27 Å
Pt ×4 at 0.5000 0.2500 0.9457; neighbours 1 Si at 2.33 Å, 2 Pt at 2.68 Å, 6 Th at 3.08–3.33 Å
Volume 62.5 Å³ per formula unit, formation energy -1.003 eV/atom

---

### ThPt2Si2
Space group I4/mmm (No. 139), 10 atoms in the conventional cell
Cell: a = 4.210 Å, c = 9.905 Å
Th ×2 at 0.0000 0.0000 0.0000; neighbours 10 Si at 3.20–3.77 Å, 8 Pt at 3.25 Å, 4 Th at 4.21 Å
Si ×4 at 0.0000 0.0000 0.6195; neighbours 1 Si at 2.37 Å, 4 Pt at 2.47 Å, 5 Th at 3.20–3.77 Å
Pt ×4 at 0.0000 0.5000 0.7500; neighbours 4 Si at 2.47 Å, 4 Pt at 2.98 Å, 4 Th at 3.25 Å
Volume 87.8 Å³ per formula unit, formation energy -1.037 eV/atom

---

### TiPtSi
Space group F-43m (No. 216), 12 atoms in the conventional cell
Cell: a = 5.849 Å
Ti ×4 at 0.7500 0.2500 0.2500; neighbours 4 Pt at 2.53 Å, 6 Si at 2.92 Å
Si ×4 at 0.2500 0.7500 0.7500; neighbours 4 Pt at 2.53 Å, 6 Ti at 2.92 Å
Pt ×4 at 0.5000 0.5000 0.0000; neighbours 4 Ti at 2.53 Å, 4 Si at 2.53 Å
Volume 50.0 Å³ per formula unit, formation energy -0.894 eV/atom

---

### TmPt2Si
Space group Pnma (No. 62), 16 atoms in the conventional cell
Cell: a = 7.220 Å, b = 6.899 Å, c = 5.373 Å
Tm ×4 at 0.9724 0.7500 0.8672; neighbours 5 Si at 2.89–3.73 Å, 10 Pt at 2.96–3.40 Å, 4 Tm at 3.75–3.82 Å
Si ×4 at 0.6192 0.7500 0.1333; neighbours 6 Pt at 2.45–2.58 Å, 5 Tm at 2.89–3.73 Å
Pt ×8 at 0.8188 0.5510 0.4071; neighbours 3 Si at 2.45–2.58 Å, 4 Pt at 2.75–2.95 Å, 5 Tm at 2.96–3.40 Å
Volume 66.9 Å³ per formula unit, formation energy -1.176 eV/atom

---

### Tm3Pt23Si11
Space group Fm-3m (No. 225), 296 atoms in the conventional cell
Cell: a = 16.757 Å
Tm ×24 at 0.7500 0.2500 0.5000; neighbours 12 Pt at 3.11–3.50 Å, 4 Si at 3.42 Å
Si ×24 at 0.0000 0.0000 0.8282; neighbours 8 Pt at 2.42–2.46 Å
Si ×32 at 0.1651 0.1651 0.8349; neighbours 7 Pt at 2.39–2.48 Å, 3 Tm at 3.42 Å
Si ×32 at 0.8935 0.8935 0.6065; neighbours 7 Pt at 2.42–2.54 Å
Pt ×32 at 0.0826 0.0826 0.9174; neighbours 4 Si at 2.39–2.46 Å, 6 Pt at 2.77–2.84 Å
Pt ×32 at 0.3081 0.3081 0.6919; neighbours 4 Si at 2.48 Å, 6 Pt at 2.71–2.75 Å, 3 Tm at 3.50 Å
Pt ×24 at 0.0000 0.0000 0.6240; neighbours 4 Si at 2.54 Å, 8 Pt at 2.89–2.94 Å
Pt ×96 at 0.2521 0.0848 0.9152; neighbours 3 Si at 2.40–2.42 Å, 5 Pt at 2.71–2.89 Å, 2 Tm at 3.11 Å
Volume 588.2 Å³ per formula unit, formation energy -0.816 eV/atom

---

### TmPt2Si2
Space group I4/mmm (No. 139), 10 atoms in the conventional cell
Cell: a = 4.146 Å, c = 9.961 Å
Tm ×2 at 0.5000 0.5000 0.5000; neighbours 10 Pt at 3.21–3.66 Å, 8 Si at 3.24 Å, 4 Tm at 4.15 Å
Si ×4 at 0.5000 0.0000 0.2500; neighbours 4 Pt at 2.38 Å, 4 Tm at 3.24 Å
Pt ×4 at 0.5000 0.5000 0.1322; neighbours 4 Si at 2.38 Å, 1 Pt at 2.63 Å, 5 Tm at 3.21–3.66 Å
Volume 85.6 Å³ per formula unit, formation energy -0.932 eV/atom


## Relaxed crystal structures (±6 kJ/mol per atom)

UPt2Si2
Space group P4/nmm (No. 129), 10 atoms in the conventional cell, origin choice 2
Cell: a = 4.175 Å, c = 9.755 Å
U ×2 at 0.2500 0.2500 0.2527
Si ×2 at 0.2500 0.2500 0.8651
Si ×2 at 0.2500 0.7500 0.5000
Pt ×2 at 0.2500 0.2500 0.6214
Pt ×2 at 0.2500 0.7500 0.0000
Volume 85.0 Å³ per formula unit, formation energy -428 kJ/mol

---

UPtSi
Space group C2/m (No. 12), 12 atoms in the conventional cell
Cell: a = 10.149 Å, b = 4.241 Å, c = 6.909 Å, β = 131.66 °
U ×4 at 0.5543 0.0000 0.3199
Si ×4 at 0.8468 0.0000 0.9095
Pt ×4 at 0.6793 0.5000 0.7306
Volume 55.6 Å³ per formula unit, formation energy -232 kJ/mol